Crystal structures (calculated, ±0.7 kcal/mol per atom)

CeSe2
Space group Fd-3m (No. 227), 48 atoms in the conventional cell, origin choice 2
Cell: a = 11.627 Å
Ce ×16 at 0.0000 0.5000 0.0000; neighbours 6 Se at 2.83 Å
Se ×32 at 0.7564 0.2564 0.7564; neighbours 3 Ce at 2.83 Å
Volume 98.2 Å³ per formula unit, formation energy -112 kcal/mol

CeSe2
Space group Pmma (No. 51), 12 atoms in the conventional cell
Cell: a = 5.841 Å, b = 7.783 Å, c = 7.282 Å
Ce ×4 at 0.7500 0.7524 0.2548; neighbours 9 Se at 2.91–3.85 Å
Se ×2 at 0.5000 0.0000 0.5000; neighbours 4 Ce at 3.01 Å
Se ×2 at 0.2500 0.5000 0.0395; neighbours 6 Ce at 2.91–3.85 Å
Se ×2 at 0.5000 0.0000 0.0000; neighbours 4 Ce at 3.05 Å
Se ×2 at 0.0000 0.5000 0.5000; neighbours 4 Ce at 3.03 Å
Volume 82.8 Å³ per formula unit, formation energy -114 kcal/mol

CeSe2
Space group P1 (No. 1), 48 atoms in the conventional cell
Cell: a = 8.266 Å, b = 11.712 Å, c = 13.954 Å, α = 97.02 °, β = 91.61 °, γ = 93.14 °
Ce ×1 at 0.0648 0.3443 0.4509; neighbours 7 Se at 2.80–3.26 Å
Ce ×1 at 0.3975 0.7360 0.4843; neighbours 7 Se at 2.86–3.84 Å
Ce ×1 at 0.9196 0.4008 0.9781; neighbours 7 Se at 2.86–3.48 Å
Ce ×1 at 0.5381 0.6376 0.0043; neighbours 7 Se at 2.83–3.52 Å
Ce ×1 at 0.8605 0.8051 0.5127; neighbours 7 Se at 2.88–3.18 Å
Ce ×1 at 0.4109 0.1725 0.5868; neighbours 8 Se at 2.84–3.38 Å
Ce ×1 at 0.1184 0.7643 0.0068; neighbours 7 Se at 2.85–3.46 Å
Ce ×1 at 0.4874 0.1452 0.0703; neighbours 8 Se at 2.93–3.73 Å
Ce ×1 at 0.9147 0.5499 0.7051; neighbours 8 Se at 2.97–3.38 Å
Ce ×1 at 0.5878 0.4053 0.3436; neighbours 9 Se at 2.85–3.29 Å
Ce ×1 at 0.1809 0.9306 0.7740; neighbours 8 Se at 2.94–3.10 Å
Ce ×1 at 0.5668 0.8845 0.2563; neighbours 7 Se at 2.93–3.26 Å
Ce ×1 at 0.9982 0.6198 0.2650; neighbours 8 Se at 2.87–3.25 Å
Ce ×1 at 0.3976 0.5442 0.7123; neighbours 8 Se at 2.98–3.22 Å
Ce ×1 at 0.9672 0.1003 0.1353; neighbours 9 Se at 2.84–3.46 Å
Ce ×1 at 0.6933 0.9389 0.8490; neighbours 8 Se at 2.80–3.65 Å
Se ×1 at 0.5830 0.9507 0.4669; neighbours 4 Ce at 2.91–3.32 Å
Se ×1 at 0.9419 0.1328 0.3390; neighbours 1 Se at 2.38 Å, 2 Ce at 2.84–2.88 Å
Se ×1 at 0.1708 0.5281 0.8852; neighbours 5 Ce at 2.92–3.52 Å
Se ×1 at 0.6627 0.4820 0.8505; neighbours 4 Ce at 2.89–3.09 Å
Se ×1 at 0.4967 0.9859 0.6859; neighbours 1 Se at 2.40 Å, 4 Ce at 2.84–3.84 Å
Se ×1 at 0.0472 0.0310 0.6009; neighbours 1 Se at 2.41 Å, 3 Ce at 3.02–3.38 Å
Se ×1 at 0.5849 0.3952 0.1238; neighbours 1 Se at 2.40 Å, 4 Ce at 2.99–3.50 Å
Se ×1 at 0.8602 0.6237 0.0747; neighbours 4 Ce at 2.83–2.88 Å
Se ×1 at 0.9329 0.0969 0.7536; neighbours 1 Se at 2.41 Å, 2 Ce at 2.94–3.08 Å
Se ×1 at 0.8520 0.3792 0.1905; neighbours 1 Se at 2.40 Å, 4 Ce at 3.05–3.46 Å
Se ×1 at 0.6734 0.1383 0.2732; neighbours 1 Se at 2.38 Å, 4 Ce at 3.03–3.28 Å
Se ×1 at 0.6595 0.3620 0.6565; neighbours 1 Se at 2.40 Å, 3 Ce at 2.97–3.17 Å
Se ×1 at 0.3241 0.7011 0.1609; neighbours 4 Ce at 2.90–3.25 Å
Se ×1 at 0.3306 0.1910 0.3793; neighbours 1 Se at 2.39 Å, 3 Ce at 2.99–3.29 Å
Se ×1 at 0.2032 0.3105 0.0987; neighbours 1 Se at 2.43 Å, 3 Ce at 3.13–3.16 Å
Se ×1 at 0.1177 0.8521 0.3723; neighbours 1 Se at 2.44 Å, 3 Ce at 3.01–3.21 Å
Se ×1 at 0.1500 0.3512 0.6548; neighbours 4 Ce at 2.90–3.17 Å
Se ×1 at 0.6399 0.7129 0.6439; neighbours 5 Ce at 2.88–3.65 Å
Se ×1 at 0.7893 0.1649 0.9640; neighbours 4 Ce at 2.89–2.98 Å
Se ×1 at 0.6791 0.9059 0.0608; neighbours 5 Ce at 2.94–3.29 Å
Se ×1 at 0.8968 0.5464 0.4625; neighbours 5 Ce at 2.80–3.38 Å
Se ×1 at 0.7099 0.2667 0.4991; neighbours 1 Se at 2.40 Å, 3 Ce at 3.00–3.14 Å
Se ×1 at 0.9206 0.7697 0.8369; neighbours 4 Ce at 2.80–3.00 Å
Se ×1 at 0.4141 0.1360 0.8042; neighbours 1 Se at 2.40 Å, 4 Ce at 2.98–3.73 Å
Se ×1 at 0.1552 0.7183 0.6301; neighbours 5 Ce at 2.91–3.22 Å
Se ×1 at 0.6490 0.6742 0.3365; neighbours 5 Ce at 2.93–3.18 Å
Se ×1 at 0.1944 0.0076 0.9946; neighbours 4 Ce at 2.91–3.10 Å
Se ×1 at 0.2976 0.0592 0.2344; neighbours 1 Se at 2.39 Å, 3 Ce at 3.05–3.14 Å
Se ×1 at 0.2301 0.4225 0.2577; neighbours 1 Se at 2.43 Å, 3 Ce at 3.08–3.26 Å
Se ×1 at 0.3689 0.4917 0.4852; neighbours 4 Ce at 2.85–3.15 Å
Se ×1 at 0.9541 0.8615 0.2255; neighbours 1 Se at 2.44 Å, 4 Ce at 2.99–3.46 Å
Se ×1 at 0.4067 0.7715 0.8634; neighbours 5 Ce at 2.89–3.18 Å
Volume 83.6 Å³ per formula unit, formation energy -121 kcal/mol

CeSe2
Space group P2_1 (No. 4), 12 atoms in the conventional cell
Cell: a = 5.184 Å, b = 9.177 Å, c = 7.254 Å, β = 90.20 °
Ce ×2 at 0.9361 0.3982 0.9262; neighbours 7 Se at 2.93–3.12 Å
Ce ×2 at 0.5820 0.6033 0.4258; neighbours 7 Se at 2.94–3.15 Å
Se ×2 at 0.5662 0.9014 0.2649; neighbours 4 Ce at 2.93–3.01 Å
Se ×2 at 0.9187 0.1017 0.7651; neighbours 4 Ce at 2.94–3.01 Å
Se ×2 at 0.9109 0.7080 0.7502; neighbours 1 Se at 2.42 Å, 3 Ce at 3.03–3.12 Å
Se ×2 at 0.3549 0.7873 0.7389; neighbours 1 Se at 2.42 Å, 3 Ce at 3.04–3.15 Å
Volume 86.3 Å³ per formula unit, formation energy -126 kcal/mol

CeSe2
Space group Pnma (No. 62), 12 atoms in the conventional cell
Cell: a = 7.461 Å, b = 4.195 Å, c = 9.080 Å
Ce ×4 at 0.2504 0.2500 0.1353; neighbours 9 Se at 2.87–3.17 Å
Se ×4 at 0.3626 0.2500 0.4375; neighbours 4 Ce at 2.87–2.97 Å
Se ×4 at 0.0421 0.7500 0.3343; neighbours 5 Ce at 3.04–3.17 Å
Volume 71.0 Å³ per formula unit, formation energy -123 kcal/mol

CeSe2
Space group P1 (No. 1), 36 atoms in the conventional cell
Cell: a = 5.639 Å, b = 12.884 Å, c = 16.329 Å, α = 78.60 °, β = 89.94 °, γ = 89.97 °
Ce ×1 at 0.7339 0.2079 0.7711; neighbours 6 Se at 2.76–3.12 Å
Ce ×1 at 0.2347 0.7914 0.2288; neighbours 6 Se at 2.77–3.10 Å
Ce ×1 at 0.2289 0.3605 0.5632; neighbours 8 Se at 2.95–3.44 Å
Ce ×1 at 0.7294 0.6416 0.4324; neighbours 8 Se at 2.94–3.50 Å
Ce ×1 at 0.7091 0.4491 0.2451; neighbours 8 Se at 2.91–3.55 Å
Ce ×1 at 0.7390 0.8101 0.6958; neighbours 7 Se at 2.94–3.12 Å
Ce ×1 at 0.2065 0.5504 0.7578; neighbours 8 Se at 2.92–3.45 Å
Ce ×1 at 0.2392 0.1889 0.3037; neighbours 7 Se at 2.93–3.09 Å
Ce ×1 at 0.6747 0.3851 0.9704; neighbours 6 Se at 2.73–3.31 Å
Ce ×1 at 0.7369 0.1089 0.5265; neighbours 7 Se at 2.81–3.11 Å
Ce ×1 at 0.1751 0.6124 0.0316; neighbours 6 Se at 2.73–3.30 Å
Ce ×1 at 0.2372 0.8927 0.4731; neighbours 7 Se at 2.81–3.10 Å
Se ×1 at 0.9382 0.5526 0.6002; neighbours 1 Se at 2.41 Å, 3 Ce at 2.98–3.13 Å
Se ×1 at 0.9917 0.4507 0.3991; neighbours 1 Se at 2.65 Å, 3 Ce at 2.98–3.02 Å
Se ×1 at 0.4610 0.4505 0.4010; neighbours 1 Se at 2.65 Å, 3 Ce at 2.91–3.02 Å
Se ×1 at 0.5117 0.5520 0.6017; neighbours 1 Se at 2.41 Å, 3 Ce at 3.04–3.11 Å
Se ×1 at 0.7207 0.1835 0.9429; neighbours 2 Ce at 2.73–2.76 Å
Se ×1 at 0.9482 0.0231 0.7014; neighbours 1 Se at 2.38 Å, 3 Ce at 3.01–3.09 Å
Se ×1 at 0.2248 0.8147 0.0568; neighbours 2 Ce at 2.73–2.77 Å
Se ×1 at 0.4489 0.9759 0.2982; neighbours 1 Se at 2.38 Å, 3 Ce at 3.01–3.08 Å
Se ×1 at 0.9195 0.7159 0.8676; neighbours 1 Se at 2.38 Å, 3 Ce at 3.01–3.45 Å
Se ×1 at 0.0267 0.9781 0.2973; neighbours 1 Se at 2.38 Å, 3 Ce at 2.99–3.10 Å
Se ×1 at 0.4078 0.2820 0.1311; neighbours 1 Se at 2.39 Å, 3 Ce at 2.99–3.55 Å
Se ×1 at 0.5260 0.0209 0.7028; neighbours 1 Se at 2.38 Å, 3 Ce at 2.99–3.11 Å
Se ×1 at 0.7137 0.5858 0.8098; neighbours 1 Se at 2.38 Å, 4 Ce at 2.97–3.31 Å
Se ×1 at 0.7393 0.2206 0.3406; neighbours 4 Ce at 2.93–3.09 Å
Se ×1 at 0.2162 0.4131 0.1927; neighbours 1 Se at 2.39 Å, 4 Ce at 2.97–3.30 Å
Se ×1 at 0.2392 0.7763 0.6579; neighbours 4 Ce at 2.94–3.09 Å
Se ×1 at 0.6834 0.5547 0.0676; neighbours 4 Ce at 2.90–2.99 Å
Se ×1 at 0.7374 0.8744 0.5120; neighbours 5 Ce at 2.89–3.50 Å
Se ×1 at 0.1830 0.4433 0.9329; neighbours 4 Ce at 2.91–2.99 Å
Se ×1 at 0.2373 0.1286 0.4883; neighbours 5 Ce at 2.89–3.44 Å
Se ×1 at 0.2323 0.3127 0.7493; neighbours 4 Ce at 2.98–3.12 Å
Se ×1 at 0.7340 0.6906 0.2479; neighbours 4 Ce at 2.95–3.13 Å
Se ×1 at 0.7296 0.2958 0.5910; neighbours 4 Ce at 2.81–2.95 Å
Se ×1 at 0.2298 0.7050 0.4102; neighbours 4 Ce at 2.81–2.95 Å
Volume 96.9 Å³ per formula unit, formation energy -117 kcal/mol

CeSe2
Space group P2_1/m (No. 11), 12 atoms in the conventional cell
Cell: a = 5.624 Å, b = 5.384 Å, c = 11.261 Å, β = 102.03 °
Ce ×2 at 0.0812 0.2500 0.1551; neighbours 7 Se at 2.89–3.06 Å
Ce ×2 at 0.6942 0.7500 0.3432; neighbours 9 Se at 2.98–3.21 Å
Se ×2 at 0.9058 0.7500 0.1022; neighbours 4 Ce at 2.89–3.18 Å
Se ×2 at 0.6110 0.2500 0.2281; neighbours 4 Ce at 2.92–2.98 Å
Se ×4 at 0.2082 0.5098 0.4020; neighbours 2 Se at 2.59–2.80 Å, 4 Ce at 3.06–3.21 Å
Volume 83.4 Å³ per formula unit, formation energy -126 kcal/mol

CeSe2
Space group C2/m (No. 12), 6 atoms in the conventional cell
Cell: a = 7.242 Å, b = 4.184 Å, c = 5.975 Å, β = 90.38 °
Ce ×2 at 0.5000 0.5000 0.0000; neighbours 6 Se at 2.84 Å
Se ×4 at 0.8320 0.5000 0.7510; neighbours 3 Ce at 2.84 Å
Volume 90.5 Å³ per formula unit, formation energy -114 kcal/mol

* * *

Crystal structure (±3 kJ/mol per atom)

CeSe2
Space group P-1 (No. 2), 48 atoms in the conventional cell
Cell: a = 8.392 Å, b = 13.065 Å, c = 13.365 Å, α = 107.08 °, β = 94.61 °, γ = 101.34 °
Ce ×2; neighbours 7 Se at 2.95–3.21 Å
Ce ×2; neighbours 7 Se at 2.87–3.31 Å
Ce ×2; neighbours 8 Se at 2.85–3.32 Å
Ce ×2; neighbours 8 Se at 2.86–3.35 Å
Ce ×2; neighbours 7 Se at 2.89–3.50 Å
Ce ×2; neighbours 9 Se at 2.94–4.00 Å
Ce ×2; neighbours 8 Se at 2.95–3.69 Å
Ce ×2; neighbours 8 Se at 2.83–3.36 Å
Se ×2; neighbours 1 Se at 2.42 Å, 4 Ce at 2.98–4.00 Å
Se ×2; neighbours 1 Se at 2.38 Å, 3 Ce at 3.06–3.69 Å
Se ×2; neighbours 2 Se at 2.51–2.85 Å, 4 Ce at 3.08–3.36 Å
Se ×2; neighbours 5 Ce at 2.99–3.21 Å
Se ×2; neighbours 5 Ce at 2.92–3.32 Å
Se ×2; neighbours 1 Se at 2.42 Å, 3 Ce at 3.03–3.17 Å
Se ×2; neighbours 4 Ce at 2.87–3.06 Å
Se ×2; neighbours 1 Se at 2.51 Å, 4 Ce at 3.06–3.50 Å
Se ×2; neighbours 1 Se at 2.42 Å, 2 Ce at 2.89–2.98 Å
Se ×2; neighbours 4 Ce at 2.91–3.05 Å
Se ×2; neighbours 4 Ce at 2.83–3.02 Å
Se ×2; neighbours 1 Se at 2.38 Å, 3 Ce at 2.96–3.14 Å
Se ×2; neighbours 1 Se at 2.85 Å, 4 Ce at 2.93–3.01 Å
Se ×2; neighbours 4 Ce at 2.92–3.12 Å
Se ×2; neighbours 1 Se at 2.42 Å, 3 Ce at 3.06–3.31 Å
Se ×2; neighbours 6 Ce at 2.95–3.35 Å
Volume 84.9 Å³ per formula unit, formation energy -513 kJ/mol

* * *

Crystal structures (±0.7 kcal/mol per atom)

### Ce2SeO2
Space group P-3m1 (No. 164), 5 atoms in the conventional cell
Cell: a = 4.006 Å, c = 7.039 Å
Ce ×2 at 0.3333 0.6667 0.7125; neighbours 4 O at 2.38–2.39 Å, 3 Se at 3.07 Å
Se ×1 at 0.0000 0.0000 0.0000; neighbours 6 Ce at 3.07 Å
O ×2 at 0.3333 0.6667 0.3750; neighbours 4 Ce at 2.38–2.39 Å
Volume 97.8 Å³ per formula unit, formation energy -393 kcal/mol

### CeSe2O8
Space group Pbca (No. 61), 88 atoms in the conventional cell
Cell: a = 9.108 Å, b = 13.688 Å, c = 9.733 Å
Ce ×8 at 0.7226 0.1038 0.0369; neighbours 8 O at 2.28–2.40 Å
Se ×8 at 0.4991 0.9388 0.2742; neighbours 4 O at 1.63 Å
Se ×8 at 0.3128 0.3467 0.6052; neighbours 4 O at 1.62 Å
O ×8 at 0.7471 0.5423 0.4204; neighbours 1 Se at 1.63 Å, 1 Ce at 2.31 Å
O ×8 at 0.3839 0.8730 0.1862; neighbours 1 Se at 1.63 Å, 1 Ce at 2.40 Å
O ×8 at 0.0780 0.5307 0.3523; neighbours 1 Se at 1.63 Å, 1 Ce at 2.34 Å
O ×8 at 0.0096 0.8439 0.5860; neighbours 1 Se at 1.63 Å, 1 Ce at 2.28 Å
O ×8 at 0.2639 0.7729 0.4961; neighbours 1 Se at 1.62 Å, 1 Ce at 2.34 Å
O ×8 at 0.4186 0.3698 0.1125; neighbours 1 Se at 1.63 Å, 1 Ce at 2.33 Å
O ×8 at 0.2339 0.8145 0.7604; neighbours 1 Se at 1.63 Å, 1 Ce at 2.30 Å
O ×8 at 0.6193 0.9814 0.1642; neighbours 1 Se at 1.64 Å, 1 Ce at 2.29 Å
Volume 151.7 Å³ per formula unit, formation energy -401 kcal/mol

### Ce2SiSeO4
Space group Pbcm (No. 57), 32 atoms in the conventional cell
Cell: a = 6.212 Å, b = 7.216 Å, c = 11.052 Å
Ce ×4 at 0.1270 0.5363 0.2500; neighbours 6 O at 2.48–2.57 Å, 3 Se at 3.00–3.54 Å
Ce ×4 at 0.6064 0.7500 0.0000; neighbours 6 O at 2.48–2.51 Å, 4 Se at 3.18–3.77 Å
Si ×4 at 0.1107 0.7500 0.0000; neighbours 4 O at 1.63 Å
Se ×4 at 0.4184 0.8949 0.2500; neighbours 7 Ce at 3.00–3.77 Å
O ×8 at 0.0499 0.2668 0.1168; neighbours 1 Si at 1.64 Å, 3 Ce at 2.48–2.50 Å
O ×8 at 0.2672 0.5762 0.0327; neighbours 1 Si at 1.63 Å, 3 Ce at 2.48–2.57 Å
Volume 123.8 Å³ per formula unit, formation energy -626 kcal/mol

### Ce2Ta3Se2O8
Space group Pnnm (No. 58), 60 atoms in the conventional cell
Cell: a = 9.886 Å, b = 11.809 Å, c = 7.619 Å
Ce ×4 at 0.7276 0.3514 0.5000; neighbours 7 O at 2.47–2.60 Å, 2 Se at 2.94–3.02 Å
Ce ×4 at 0.2087 0.1567 0.5000; neighbours 7 O at 2.50–2.57 Å, 2 Se at 3.02–3.07 Å
Ta ×8 at 0.8645 0.0835 0.7498; neighbours 6 O at 1.83–2.33 Å
Ta ×4 at 0.5000 0.0000 0.7150; neighbours 2 O at 1.98 Å, 4 Se at 2.55–2.73 Å
Se ×4 at 0.5188 0.1643 0.5000; neighbours 2 Ta at 2.55 Å, 2 Ce at 3.02–3.07 Å
Se ×4 at 0.0245 0.3612 0.5000; neighbours 2 Ta at 2.73 Å, 2 Ce at 2.94–3.02 Å
O ×4 at 0.8663 0.0519 0.5000; neighbours 2 Ta at 1.94 Å, 1 Ce at 2.57 Å
O ×8 at 0.7876 0.2248 0.7479; neighbours 1 Ta at 1.83 Å, 2 Ce at 2.48–2.50 Å
O ×4 at 0.6495 0.5503 0.5000; neighbours 2 Ta at 1.95 Å, 1 Ce at 2.47 Å
O ×8 at 0.8022 0.4759 0.7643; neighbours 2 Ta at 1.98–2.08 Å, 2 Ce at 2.56–2.60 Å
O ×8 at 0.5574 0.3973 0.7450; neighbours 2 Ta at 1.92–2.33 Å, 2 Ce at 2.53–2.57 Å
Volume 222.4 Å³ per formula unit, formation energy -1052 kcal/mol